Crystal structures (calculated, ±5 kJ/mol per atom)

NdCuSn
Space group P6_3/mmc (No. 194), 6 atoms in the conventional cell
Cell: a = 4.507 Å, c = 7.790 Å
Nd ×2 at 0.0000 0.0000 0.0000; neighbours 6 Sn at 3.25 Å, 6 Cu at 3.25 Å, 8 Nd at 3.90–4.51 Å
Cu ×2 at 0.6667 0.3333 0.7500; neighbours 3 Sn at 2.60 Å, 6 Nd at 3.25 Å
Sn ×2 at 0.6667 0.3333 0.2500; neighbours 3 Cu at 2.60 Å, 6 Nd at 3.25 Å
Volume 68.5 Å³ per formula unit, formation energy -207 kJ/mol
Same arrangement of atoms: BaAgBi, CeIrAl, CeCuSn, NdPdAs

Nd2Cu3Sn3
Space group P4/mmm (No. 123), 8 atoms in the conventional cell
Cell: a = 3.474 Å, c = 13.839 Å
Nd ×2 at 0.0000 0.0000 0.7622; neighbours 5 Cu at 3.10–3.63 Å, 5 Sn at 3.28 Å, 8 Nd at 3.47–4.91 Å
Cu ×2 at 0.5000 0.5000 0.1016; neighbours 1 Cu at 2.81 Å, 4 Sn at 2.83 Å, 4 Nd at 3.10 Å
Cu ×1 at 0.0000 0.0000 0.5000; neighbours 8 Sn at 2.85 Å, 2 Nd at 3.63 Å
Sn ×2 at 0.5000 0.5000 0.3949; neighbours 4 Cu at 2.85 Å, 5 Sn at 2.91–3.47 Å, 4 Nd at 3.28 Å
Sn ×1 at 0.0000 0.0000 0.0000; neighbours 8 Cu at 2.83 Å, 2 Nd at 3.29 Å, 4 Sn at 3.47 Å
Volume 167.0 Å³ per formula unit, formation energy -192 kJ/mol
Same arrangement of atoms: Sm2Cu3Sn3

NiCu
Space group P-6m2 (No. 187), 2 atoms in the conventional cell
Cell: a = 2.487 Å, c = 4.134 Å
Cu ×1 at 0.0000 0.0000 0.5000; neighbours 6 Cu at 2.49 Å, 6 Ni at 2.52 Å
Ni ×1 at 0.6667 0.3333 0.0000; neighbours 6 Ni at 2.49 Å, 6 Cu at 2.52 Å
Volume 22.1 Å³ per formula unit, formation energy 6 kJ/mol
Same arrangement of atoms: HoEr, WIr, MgTi, AcTh

NiCu3
Space group Cmmm (No. 65), 8 atoms in the conventional cell
Cell: a = 2.680 Å, b = 4.119 Å, c = 8.255 Å
Cu ×4 at 0.0000 0.0000 0.2530; neighbours 4 Ni at 2.44–2.90 Å, 10 Cu at 2.46–2.93 Å
Cu ×2 at 0.5000 0.0000 0.0000; neighbours 14 Cu at 2.46–2.93 Å
Ni ×2 at 0.0000 0.5000 0.5000; neighbours 8 Cu at 2.44–2.90 Å, 6 Ni at 2.46–2.68 Å
Volume 45.6 Å³ per formula unit, formation energy 17 kJ/mol